# Crystal structures (computed, from a machine-learned potential, ±1.2 kcal/mol per atom)

### Mg14GaSn
Space group P-6m2 (No. 187), 16 atoms in the conventional cell
Cell: a = 6.299 Å, c = 10.268 Å
Mg ×3 at 0.6659 0.8330 0.0000
Mg ×3 at 0.6646 0.8323 0.5000
Mg ×6 at 0.8330 0.1670 0.2541
Mg ×2 at 0.3333 0.6667 0.2500
Ga ×1 at 0.6667 0.3333 0.5000
Sn ×1 at 0.6667 0.3333 0.0000
Volume 352.8 Å³ per formula unit, formation energy -14 kcal/mol
Same arrangement of atoms: Mg14CdGa, Mg14MoBi, Mg14YCd, LiMg14Ti

---

### Cs2RbSmCl6
Space group Fm-3m (No. 225), 40 atoms in the conventional cell
Cell: a = 11.398 Å
Cs ×8 at 0.2500 0.7500 0.7500
Rb ×4 at 0.0000 0.5000 0.5000
Sm ×4 at 0.5000 0.0000 0.0000
Cl ×24 at 0.7335 0.0000 0.0000
Volume 370.1 Å³ per formula unit, formation energy -564 kcal/mol
Same arrangement of atoms: Cs2NaErCl6, K2LiSbBr6, Cs2AgTaCl6, Eu2ZrTiO6

---

### MgSnF4
Space group C2 (No. 5), 24 atoms in the conventional cell
Cell: a = 13.236 Å, b = 5.463 Å, c = 4.919 Å, β = 108.79 °
Mg ×2 at 0.0000 0.3181 0.0000
Mg ×2 at 0.0000 0.8574 0.5000
Sn ×4 at 0.2019 0.7114 0.2252
F ×4 at 0.1372 0.8638 0.8220
F ×4 at 0.3518 0.8924 0.0170
F ×4 at 0.4379 0.5796 0.7069
F ×4 at 0.4482 0.0991 0.7125
Volume 84.2 Å³ per formula unit, formation energy -426 kcal/mol

---

### Cs4H4SeS3O16
Space group P1 (No. 1), 28 atoms in the conventional cell
Cell: a = 7.694 Å, b = 7.736 Å, c = 8.133 Å, α = 89.82 °, β = 89.62 °, γ = 69.13 °
Cs ×1 at 0.7056 0.7894 0.6271
Cs ×1 at 0.7936 0.2078 0.1252
Cs ×1 at 0.2904 0.2118 0.3619
Cs ×1 at 0.2141 0.7851 0.8730
H ×1 at 0.5377 0.3838 0.8063
H ×1 at 0.9516 0.6233 0.2948
H ×1 at 0.4526 0.6245 0.2088
H ×1 at 0.0558 0.3831 0.7040
Se ×1 at 0.7760 0.2525 0.6275
S ×1 at 0.7242 0.7445 0.1286
S ×1 at 0.2198 0.7506 0.3715
S ×1 at 0.2794 0.2497 0.8710
O ×1 at 0.6726 0.1932 0.4785
O ×1 at 0.8205 0.7964 0.9953
O ×1 at 0.3138 0.8063 0.5031
O ×1 at 0.1792 0.1918 0.9974
O ×1 at 0.6147 0.4327 0.7329
O ×1 at 0.8703 0.5792 0.2248
O ×1 at 0.3677 0.5832 0.2784
O ×1 at 0.1377 0.4212 0.7791
O ×1 at 0.8641 0.0888 0.7593
O ×1 at 0.6436 0.8910 0.2472
O ×1 at 0.1413 0.8944 0.2502
O ×1 at 0.3620 0.1095 0.7475
O ×1 at 0.9199 0.3503 0.5644
O ×1 at 0.5933 0.6599 0.0712
O ×1 at 0.0883 0.6671 0.4315
O ×1 at 0.4100 0.3290 0.9394
Volume 452.3 Å³ per formula unit, formation energy -1069 kcal/mol

---

### Sb9S4F39
Space group P2_1/c (No. 14), 208 atoms in the conventional cell
Cell: a = 15.353 Å, b = 13.259 Å, c = 16.850 Å, β = 91.46 °
F ×4 at 0.9312 0.5172 0.9686
F ×4 at 0.9924 0.3264 0.9577
F ×4 at 0.5643 0.4786 0.9656
F ×4 at 0.5115 0.6796 0.9659
F ×4 at 0.9119 0.4297 0.8327
F ×4 at 0.8254 0.4454 0.6942
F ×4 at 0.7478 0.5072 0.8274
F ×4 at 0.5860 0.5904 0.8411
F ×4 at 0.6600 0.5801 0.6990
F ×4 at 0.5787 0.7538 0.7483
F ×4 at 0.3566 0.8773 0.7605
F ×4 at 0.4284 0.7025 0.8109
F ×4 at 0.5112 0.9261 0.7005
F ×4 at 0.4337 0.7540 0.6596
F ×4 at 0.5002 0.8749 0.8514
F ×4 at 0.9198 0.2711 0.7380
F ×4 at 0.1435 0.1537 0.7333
F ×4 at 0.0042 0.1248 0.8166
F ×4 at 0.0614 0.3060 0.6558
F ×4 at 0.0704 0.3053 0.8139
F ×4 at 0.9925 0.1233 0.6582
F ×4 at 0.2870 0.3010 0.0492
F ×4 at 0.2602 0.2691 0.8285
F ×4 at 0.3715 0.1972 0.9394
F ×4 at 0.1764 0.3718 0.9409
F ×4 at 0.1998 0.1743 0.9535
F ×4 at 0.3460 0.3951 0.9228
F ×4 at 0.2871 0.8403 0.9747
F ×4 at 0.1677 0.6043 0.9201
F ×4 at 0.3319 0.6501 0.9534
F ×4 at 0.1200 0.7972 0.9407
F ×4 at 0.2433 0.7501 0.8394
F ×4 at 0.2080 0.6949 0.0547
F ×4 at 0.8307 0.9970 0.9046
F ×4 at 0.6887 0.0328 0.7222
F ×4 at 0.7253 0.8791 0.8201
F ×4 at 0.7931 0.1510 0.8118
F ×4 at 0.6657 0.0501 0.8771
F ×4 at 0.8549 0.9812 0.7484
S ×4 at 0.9855 0.3994 0.4737
S ×4 at 0.9550 0.4785 0.5706
S ×4 at 0.5146 0.4176 0.4476
S ×4 at 0.5874 0.5314 0.4914
Sb ×4 at 0.0343 0.4470 0.9123
Sb ×4 at 0.4635 0.5645 0.9159
Sb ×4 at 0.8017 0.3724 0.7872
Sb ×4 at 0.6910 0.6483 0.7935
Sb ×4 at 0.4668 0.8159 0.7548
Sb ×4 at 0.0332 0.2145 0.7346
Sb ×4 at 0.2740 0.2838 0.9388
Sb ×4 at 0.2256 0.7236 0.9471
Sb ×4 at 0.7609 0.0142 0.8120
Volume 857.2 Å³ per formula unit, formation energy -2661 kcal/mol

---

### Na7Zn3GeP5SO24
Space group P1 (No. 1), 123 atoms in the conventional cell
Cell: a = 8.752 Å, b = 8.756 Å, c = 21.314 Å, α = 88.64 °, β = 87.63 °, γ = 60.13 °
Na: neighbours 6 to 9 O at 2.23–3.03 Å
Zn: neighbours 4 to 6 O at 1.92–2.35 Å
Ge: neighbours 6 O at 1.82–1.96 Å
P: neighbours 4 O at 1.50–1.59 Å
S: neighbours 4 O at 1.45–1.51 Å
O: neighbours 0 to 1 P at 1.50–1.59 Å, 0 to 1 Zn at 1.92–2.35 Å, 0 to 4 Na at 2.23–3.03 Å, 0 to 1 S at 1.45–1.51 Å, 0 to 1 Ge at 1.82–1.96 Å
Volume 471.8 Å³ per formula unit, formation energy -2192 kcal/mol

---

### LiEu2CN2I3
Space group Fd-3m (No. 227), 144 atoms in the conventional cell, origin choice 2
Cell: a = 15.070 Å
Li ×16 at 0.5000 0.7500 0.2500
Eu ×32 at 0.7819 0.4681 0.9681
C ×16 at 0.0000 0.2500 0.7500
I ×48 at 0.8750 0.3750 0.1758
N ×32 at 0.9528 0.2972 0.7972
Volume 213.9 Å³ per formula unit, formation energy -290 kcal/mol
Same arrangement of atoms: LiEu2CN2Br3

---

### Na4LiNb5O15
Space group R3 (No. 146), 150 atoms in the conventional cell
Cell: a = 5.415 Å, c = 68.840 Å
Na ×3 at 0.0000 0.0000 0.6450
Na ×3 at 0.6667 0.3333 0.5778
Na ×3 at 0.3333 0.6667 0.5106
Na ×3 at 0.0000 0.0000 0.4443
Na ×3 at 0.6667 0.3333 0.3786
Na ×3 at 0.3333 0.6667 0.6113
Na ×3 at 0.0000 0.0000 0.5442
Na ×3 at 0.6667 0.3333 0.4774
Li ×3 at 0.3333 0.6667 0.4066
Li ×3 at 0.0000 0.0000 0.3404
Nb ×3 at 0.6667 0.3333 0.6305
Nb ×3 at 0.3333 0.6667 0.5634
Nb ×3 at 0.0000 0.0000 0.4963
Nb ×3 at 0.6667 0.3333 0.4295
Nb ×3 at 0.3333 0.6667 0.3634
Nb ×3 at 0.3333 0.6667 0.6644
Nb ×3 at 0.0000 0.0000 0.5970
Nb ×3 at 0.6667 0.3333 0.5299
Nb ×3 at 0.3333 0.6667 0.4627
Nb ×3 at 0.0000 0.0000 0.3969
O ×9 at 0.9313 0.6685 0.4165
O ×9 at 0.5993 0.0019 0.3506
O ×9 at 0.9095 0.6715 0.6175
O ×9 at 0.5758 0.0048 0.5503
O ×9 at 0.2419 0.3381 0.4832
O ×9 at 0.5793 0.5725 0.4499
O ×9 at 0.2466 0.9045 0.3840
O ×9 at 0.5764 0.5700 0.6512
O ×9 at 0.2425 0.9044 0.5839
O ×9 at 0.9091 0.2377 0.5168
Volume 291.3 Å³ per formula unit, formation energy -1571 kcal/mol